# Relaxed crystal structure (calculated, ±0.7 kcal/mol per atom)

V3P2O11
Space group P2_1/c (No. 14), 64 atoms in the conventional cell
Cell: a = 11.806 Å, b = 7.214 Å, c = 9.763 Å, β = 92.50 °
V ×4 at 0.8305 0.8276 0.0360
V ×4 at 0.7492 0.1258 0.6287
V ×4 at 0.6648 0.6881 0.7457
P ×4 at 0.9078 0.2115 0.8856
P ×4 at 0.5901 0.2880 0.8742
O ×4 at 0.9667 0.7740 0.5964
O ×4 at 0.8790 0.2160 0.7311
O ×4 at 0.8974 0.0125 0.9361
O ×4 at 0.8344 0.3424 0.9652
O ×4 at 0.7487 0.8914 0.6272
O ×4 at 0.7635 0.5367 0.6470
O ×4 at 0.7319 0.7744 0.8852
O ×4 at 0.6612 0.1610 0.7882
O ×4 at 0.6231 0.2706 0.0274
O ×4 at 0.5961 0.4891 0.8296
O ×4 at 0.5364 0.7347 0.6396
Volume 207.6 Å³ per formula unit, formation energy -897 kcal/mol